Z3Sb in Fm-3m (No. 225): Z = K, Rb and Cs (computed, from a machine-learned potential, ±1.2 kcal/mol per atom)

| compound | a (Å) | volume per formula unit (Å³) | energy of formation (kcal/mol) |
| --- | --- | --- | --- |
| K3Sb | 8.367 | 146.4 | -45 |
| Rb3Sb | 8.716 | 165.5 | -42 |
| Cs3Sb | 9.025 | 183.8 | -46 |

* * *

Q5Sb3 in P6_3/mcm (No. 193): Q = La, Ce, Pr, Nd, Sm, Eu, Tb, Dy, Ho, Er, Tm and Yb

compound: La5Sb3, Ce5Sb3, Pr5Sb3, Nd5Sb3, Sm5Sb3, Eu5Sb3, Tb5Sb3, Dy5Sb3, Ho5Sb3, Er5Sb3, Tm5Sb3, Yb5Sb3
a (Å): 9.475, 9.348, 9.272, 9.204, 9.109, 9.424, 8.925, 8.870, 8.825, 8.786, 8.754, 9.002
c (Å): 6.588, 6.452, 6.421, 6.396, 6.384, 7.060, 6.262, 6.239, 6.208, 6.183, 6.173, 6.810
Q–Sb distance (Å): 3.21, 3.17, 3.15, 3.13, 3.10, 3.21, 3.04, 3.03, 3.01, 3.00, 2.99, 3.08
formation energy (kcal/mol): -217, -210, -214, -215, -214, -220, -207, -203, -199, -197, -191, -200

* * *

ZSb in P6_3mc (No. 186): Z = Al, Ga and In (±5 kJ/mol per atom)

| compound | a (Å) | c (Å) | energy of formation (kJ/mol) |
| --- | --- | --- | --- |
| AlSb | 4.323 | 7.120 | -51 |
| GaSb | 4.297 | 7.086 | -40 |
| InSb | 4.558 | 7.499 | -36 |

* * *

E5Sb4 in I4/m (No. 87): E = V, Nb and Ta (±1.2 kcal/mol per atom)

- V5Sb4: a 9.801 Å, c 3.456 Å, volume per formula unit 166.0 Å³, E–Sb distance 2.67 Å, formation energy -45 kcal/mol
- Nb5Sb4: a 10.265 Å, c 3.561 Å, volume per formula unit 187.6 Å³, E–Sb distance 2.78 Å, formation energy -84 kcal/mol
- Ta5Sb4: a 10.192 Å, c 3.562 Å, volume per formula unit 185.0 Å³, E–Sb distance 2.77 Å, formation energy -61 kcal/mol

* * *

A3XSb5, space group P6_3/mcm: lattice parameter a in Å (±0.7%)

| A \ X | Ti | Zr | Hf |
| --- | --- | --- | --- |
| La | 9.50 | 9.56 | 9.56 |
| Ce | 9.34 | 9.41 | 9.41 |
| Pr | 9.34 |  | 9.40 |

* * *

AX4Sb12, space group Im-3: formation energy in eV per formula unit (±0.05 eV per atom)

| A \ X | Fe | Ru | Os |
| --- | --- | --- | --- |
| La | -4.43 | -7.30 | -4.60 |
| Ce | -4.40 | -7.20 | -4.50 |
| Pr | -4.27 |  | -4.34 |
| Nd | -4.15 | -6.90 | -4.20 |
| Eu |  | -6.58 | -3.93 |
| Yb | -3.32 |  | -3.22 |